Relaxed crystal structures (calculated, machine-learned potential, ±0.03 eV/atom)

### CuGa2Se4O12
Space group P2_1/c (No. 14), 76 atoms in the conventional cell
Cell: a = 16.892 Å, b = 4.562 Å, c = 14.892 Å, β = 115.56 °
Ga ×4 at 0.4207 0.5811 0.2721; neighbours 6 O at 1.89–2.09 Å
Ga ×4 at 0.9186 0.6022 0.6508; neighbours 6 O at 1.90–2.13 Å
Cu ×2 at 0.5000 0.0000 0.5000; neighbours 6 O at 1.96–2.42 Å
Cu ×2 at 0.0000 0.5000 0.0000; neighbours 4 O at 1.93–1.99 Å
Se ×4 at 0.6069 0.6096 0.4007; neighbours 3 O at 1.67–1.73 Å
Se ×4 at 0.3212 0.0631 0.3398; neighbours 3 O at 1.68–1.70 Å
Se ×4 at 0.8945 0.1314 0.7975; neighbours 3 O at 1.67–1.72 Å
Se ×4 at 0.8204 0.0889 0.4862; neighbours 3 O at 1.69–1.70 Å
O ×4 at 0.5119 0.7531 0.3984; neighbours 1 Se at 1.72 Å, 1 Cu at 1.96 Å, 1 Ga at 2.01 Å
O ×4 at 0.6432 0.8747 0.3504; neighbours 1 Se at 1.67 Å, 1 Ga at 1.92 Å
O ×4 at 0.5422 0.3967 0.2999; neighbours 1 Se at 1.73 Å, 2 Ga at 2.05–2.09 Å
O ×4 at 0.3220 0.8102 0.2563; neighbours 1 Se at 1.70 Å, 1 Ga at 1.89 Å
O ×4 at 0.4071 0.2860 0.3558; neighbours 1 Se at 1.70 Å, 1 Ga at 1.91 Å, 1 Cu at 2.42 Å
O ×4 at 0.3743 0.9011 0.4517; neighbours 1 Se at 1.68 Å, 1 Cu at 1.98 Å
O ×4 at 0.9568 0.9201 0.7564; neighbours 1 Se at 1.72 Å, 2 Ga at 2.03–2.13 Å
O ×4 at 0.8557 0.3979 0.7124; neighbours 1 Se at 1.67 Å, 1 Ga at 1.92 Å
O ×4 at 0.9907 0.2713 0.8866; neighbours 1 Se at 1.72 Å, 1 Cu at 1.93 Å, 1 Ga at 2.00 Å
O ×4 at 0.9085 0.2980 0.5582; neighbours 1 Se at 1.70 Å, 1 Ga at 1.91 Å
O ×4 at 0.8186 0.8234 0.5659; neighbours 1 Se at 1.70 Å, 1 Ga at 1.90 Å
O ×4 at 0.8722 0.9264 0.4246; neighbours 1 Se at 1.69 Å, 1 Cu at 1.99 Å
Volume 258.8 Å³ per formula unit, formation energy -1.265 eV/atom

### Sr6Cu6YGa3O21
Space group Cc (No. 9), 148 atoms in the conventional cell
Cell: a = 24.652 Å, b = 5.259 Å, c = 15.433 Å, β = 102.07 °
Sr ×4 at 0.4034 0.2601 0.0539; neighbours 9 O at 2.44–2.93 Å
Sr ×4 at 0.4034 0.2602 0.3836; neighbours 9 O at 2.43–2.90 Å
Sr ×4 at 0.4036 0.2596 0.7194; neighbours 9 O at 2.44–2.84 Å
Sr ×4 at 0.0968 0.2423 0.2815; neighbours 9 O at 2.44–2.92 Å
Sr ×4 at 0.0971 0.2398 0.6174; neighbours 9 O at 2.43–2.85 Å
Sr ×4 at 0.0968 0.2380 0.9518; neighbours 9 O at 2.44–2.90 Å
Y ×4 at 0.2502 0.7502 0.1684; neighbours 8 O at 2.32–2.35 Å
Ga ×4 at 0.0010 0.3198 0.0676; neighbours 4 O at 1.83–1.88 Å
Ga ×4 at 0.0003 0.3218 0.4012; neighbours 4 O at 1.83–1.89 Å
Ga ×4 at 0.4992 0.8194 0.7330; neighbours 4 O at 1.83–1.89 Å
Cu ×4 at 0.1844 0.2503 0.1465; neighbours 4 O at 1.87 Å
Cu ×4 at 0.1844 0.2527 0.4732; neighbours 4 O at 1.81–1.90 Å
Cu ×4 at 0.1846 0.2506 0.8201; neighbours 4 O at 1.81–1.90 Å
Cu ×4 at 0.3156 0.7518 0.0167; neighbours 4 O at 1.81–1.90 Å
Cu ×4 at 0.3161 0.7517 0.3637; neighbours 4 O at 1.81–1.90 Å
Cu ×4 at 0.3159 0.7500 0.6901; neighbours 4 O at 1.87 Å
O ×4 at 0.3151 0.5201 0.2690; neighbours 2 Cu at 1.87–1.90 Å, 1 Y at 2.32 Å, 2 Sr at 2.72–2.85 Å
O ×4 at 0.3148 0.4808 0.6103; neighbours 2 Cu at 1.87–1.90 Å, 1 Y at 2.33 Å, 2 Sr at 2.73–2.86 Å
O ×4 at 0.3312 0.5016 0.9450; neighbours 2 Cu at 1.81 Å, 2 Sr at 2.52 Å
O ×4 at 0.0004 0.3498 0.2791; neighbours 2 Ga at 1.88 Å, 2 Sr at 2.44 Å
O ×4 at 0.0004 0.3470 0.6115; neighbours 2 Ga at 1.88 Å, 2 Sr at 2.43 Å
O ×4 at 0.4997 0.8445 0.9455; neighbours 2 Ga at 1.88 Å, 2 Sr at 2.43 Å
O ×4 at 0.0706 0.7850 0.2777; neighbours 1 Ga at 1.83 Å, 4 Sr at 2.49–2.92 Å
O ×4 at 0.0745 0.7710 0.6125; neighbours 1 Ga at 1.86 Å, 4 Sr at 2.53–2.85 Å
O ×4 at 0.0716 0.7765 0.9497; neighbours 1 Ga at 1.83 Å, 4 Sr at 2.50–2.90 Å
O ×4 at 0.1835 0.5217 0.2251; neighbours 2 Cu at 1.88 Å, 1 Y at 2.35 Å, 2 Sr at 2.72–2.88 Å
O ×4 at 0.1836 0.4786 0.5678; neighbours 2 Cu at 1.87 Å, 1 Y at 2.34 Å, 2 Sr at 2.72–2.90 Å
O ×4 at 0.1660 0.4986 0.8905; neighbours 2 Cu at 1.82 Å, 2 Sr at 2.52 Å
O ×4 at 0.1856 0.9810 0.0673; neighbours 2 Cu at 1.87–1.90 Å, 1 Y at 2.33 Å, 2 Sr at 2.72–2.86 Å
O ×4 at 0.1691 0.0032 0.3907; neighbours 2 Cu at 1.81 Å, 2 Sr at 2.52 Å
O ×4 at 0.1854 0.0198 0.7260; neighbours 2 Cu at 1.87–1.90 Å, 1 Y at 2.32 Å, 2 Sr at 2.71–2.86 Å
O ×4 at 0.4301 0.7177 0.0698; neighbours 1 Ga at 1.83 Å, 4 Sr at 2.49–2.93 Å
O ×4 at 0.4284 0.7213 0.3963; neighbours 1 Ga at 1.84 Å, 4 Sr at 2.50–2.90 Å
O ×4 at 0.4259 0.7285 0.7294; neighbours 1 Ga at 1.86 Å, 4 Sr at 2.52–2.84 Å
O ×4 at 0.3169 0.9789 0.2692; neighbours 2 Cu at 1.87–1.89 Å, 1 Y at 2.35 Å, 2 Sr at 2.72–2.88 Å
O ×4 at 0.3168 0.0214 0.6119; neighbours 2 Cu at 1.87 Å, 1 Y at 2.35 Å, 2 Sr at 2.72–2.89 Å
O ×4 at 0.3343 0.9992 0.9464; neighbours 2 Cu at 1.81 Å, 2 Sr at 2.52 Å
Volume 489.1 Å³ per formula unit, formation energy -1.888 eV/atom

### Sr2Cu2YGaO7
Space group Ima2 (No. 46), 52 atoms in the conventional cell
Cell: a = 22.729 Å, b = 5.453 Å, c = 5.362 Å
Sr ×8 at 0.8496 0.5152 0.0022; neighbours 9 O at 2.45–3.10 Å
Y ×4 at 0.5000 0.5000 0.9994; neighbours 8 O at 2.36–2.42 Å
Ga ×4 at 0.7500 0.0710 0.0433; neighbours 4 O at 1.83–1.89 Å
Cu ×8 at 0.5727 0.0006 0.9992; neighbours 5 O at 1.92–2.36 Å
O ×8 at 0.9382 0.7522 0.2511; neighbours 2 Cu at 1.93 Å, 2 Y at 2.36–2.38 Å, 2 Sr at 2.73 Å
O ×4 at 0.7500 0.1169 0.3930; neighbours 2 Ga at 1.88 Å, 2 Sr at 2.45 Å
O ×8 at 0.6759 0.5424 0.4775; neighbours 1 Ga at 1.83 Å, 1 Cu at 2.36 Å, 4 Sr at 2.48–3.10 Å
O ×8 at 0.5645 0.2487 0.7476; neighbours 2 Cu at 1.92 Å, 2 Y at 2.40–2.42 Å, 2 Sr at 2.76–2.79 Å
Volume 166.2 Å³ per formula unit, formation energy -2.466 eV/atom

### Cu2GaVO4
Space group P2/m (No. 10), 8 atoms in the conventional cell
Cell: a = 5.257 Å, b = 2.968 Å, c = 5.920 Å, β = 106.27 °
V ×1 at 0.5000 0.5000 0.5000; neighbours 6 O at 2.00–2.05 Å
Ga ×1 at 0.0000 0.0000 0.5000; neighbours 6 O at 1.98–2.00 Å
Cu ×1 at 0.5000 0.0000 0.0000; neighbours 2 O at 1.85 Å
Cu ×1 at 0.0000 0.5000 0.0000; neighbours 2 O at 1.84 Å
O ×2 at 0.8966 0.5000 0.6764; neighbours 1 Cu at 1.84 Å, 2 Ga at 1.98 Å, 1 V at 2.05 Å
O ×2 at 0.3847 0.0000 0.6749; neighbours 1 Cu at 1.85 Å, 1 Ga at 2.00 Å, 2 V at 2.00 Å
Volume 88.7 Å³ per formula unit, formation energy -1.765 eV/atom

* * *

Relaxed crystal structures (±0.07 eV per atom)

### PaCu2Ga
Space group Fm-3m (No. 225), 16 atoms in the conventional cell
Cell: a = 6.451 Å
Pa ×4 at 0.5000 0.5000 0.5000; neighbours 8 Cu at 2.79 Å, 6 Ga at 3.23 Å, 12 Pa at 4.56 Å
Ga ×4 at 0.0000 0.0000 0.0000; neighbours 8 Cu at 2.79 Å, 6 Pa at 3.23 Å
Cu ×8 at 0.7500 0.7500 0.2500; neighbours 4 Ga at 2.79 Å, 4 Pa at 2.79 Å, 6 Cu at 3.23 Å
Volume 67.1 Å³ per formula unit, formation energy -0.85 eV per formula unit
Same arrangement of atoms: TmRh2Cd

---

### PdCuGa2
Space group Cm (No. 8), 8 atoms in the conventional cell
Cell: a = 8.571 Å, b = 2.921 Å, c = 6.176 Å, β = 131.04 °
Ga ×2 at 0.8019 0.5000 0.1912; neighbours 3 Cu at 2.46–2.51 Å, 3 Pd at 2.59 Å, 5 Ga at 2.64–2.99 Å
Ga ×2 at 0.2080 0.5000 0.5170; neighbours 3 Cu at 2.46–2.65 Å, 3 Pd at 2.59–2.65 Å, 5 Ga at 2.64–2.99 Å
Cu ×2 at 0.9572 0.0000 0.0460; neighbours 6 Ga at 2.46–2.65 Å, 3 Pd at 2.75–2.80 Å, 2 Cu at 2.92 Å
Pd ×2 at 0.0327 0.5000 0.7458; neighbours 6 Ga at 2.59–2.65 Å, 3 Cu at 2.75–2.80 Å, 2 Pd at 2.92 Å
Volume 58.3 Å³ per formula unit, formation energy -1.39 eV per formula unit

---

### Pd2CuGa
Space group Fm-3m (No. 225), 16 atoms in the conventional cell
Cell: a = 5.995 Å
Ga ×4 at 0.0000 0.0000 0.0000; neighbours 8 Pd at 2.60 Å, 6 Cu at 3.00 Å
Cu ×4 at 0.0000 0.5000 0.0000; neighbours 8 Pd at 2.60 Å, 6 Ga at 3.00 Å
Pd ×8 at 0.2500 0.7500 0.7500; neighbours 4 Cu at 2.60 Å, 4 Ga at 2.60 Å, 6 Pd at 3.00 Å
Volume 53.9 Å³ per formula unit, formation energy -2.29 eV per formula unit
Same arrangement of atoms: Lu2OsAg, ScIr2Ga, YPd2Pb, LiIr2Sn